Relaxed crystal structure (calculated, from a machine-learned potential, ±0.05 eV per atom)

Mo2W2C3
Space group C2/m (No. 12), 14 atoms in the conventional cell
Cell: a = 11.569 Å, b = 2.943 Å, c = 5.122 Å, β = 116.01 °
Mo ×4 at 0.3790 0.5000 0.7153; neighbours 4 C at 2.12–2.23 Å, 5 Mo at 2.94–3.19 Å, 7 W at 2.95–3.12 Å
W ×4 at 0.1253 0.5000 0.7888; neighbours 5 C at 2.12–2.17 Å, 5 W at 2.94–3.11 Å, 7 Mo at 2.95–3.12 Å
C ×2 at 0.0000 0.0000 0.5000; neighbours 2 Mo at 2.13 Å, 4 W at 2.14 Å
C ×4 at 0.2557 0.0000 0.7564; neighbours 3 Mo at 2.12–2.23 Å, 3 W at 2.12–2.17 Å
Volume 78.4 Å³ per formula unit, formation energy 0.50 eV per formula unit